Crystal structures (computed, machine-learned potential, ±0.05 eV per atom)

Zn2AlH12SbO12
Space group P-3 (No. 147), 28 atoms in the conventional cell
Cell: a = 5.367 Å, c = 9.744 Å
Al ×1 at 0.0000 0.0000 0.5000; neighbours 6 O at 1.91 Å
Zn ×2 at 0.6667 0.3333 0.4904; neighbours 6 O at 2.09–2.14 Å
Sb ×1 at 0.0000 0.0000 0.0000; neighbours 6 O at 1.96 Å
H ×6 at 0.5405 0.8805 0.1129; neighbours 1 O at 0.98 Å
H ×6 at 0.6889 0.7207 0.3002; neighbours 1 O at 0.97 Å
O ×6 at 0.6930 0.6976 0.3990; neighbours 1 H at 0.97 Å, 1 Al at 1.91 Å, 2 Zn at 2.09–2.14 Å
O ×6 at 0.6625 0.7931 0.1189; neighbours 1 H at 0.98 Å, 1 Sb at 1.96 Å
Volume 243.1 Å³ per formula unit, formation energy -42.22 eV per formula unit

---

V2O5
Space group P1 (No. 1), 105 atoms in the conventional cell
Cell: a = 11.350 Å, b = 11.750 Å, c = 12.117 Å, α = 93.02 °, β = 91.07 °, γ = 91.53 °
V: neighbours 4 to 6 O at 1.57–2.46 Å, 0 to 2 V at 2.68–2.74 Å
O: neighbours 1 to 3 V at 1.57–2.46 Å, 0 to 1 O at 1.45 Å
Volume 107.5 Å³ per formula unit, formation energy -15.34 eV per formula unit

---

MgZnH12C4O12
Space group P2_1/c (No. 14), 60 atoms in the conventional cell
Cell: a = 8.548 Å, b = 6.968 Å, c = 9.400 Å, β = 98.46 °
Mg ×2 at 0.5000 0.0000 0.5000; neighbours 6 O at 2.05–2.09 Å
Zn ×2 at 0.0000 0.5000 0.5000; neighbours 6 O at 2.06–2.16 Å
H ×4 at 0.7977 0.6064 0.2668; neighbours 1 O at 0.97 Å
H ×4 at 0.8306 0.9613 0.3822; neighbours 1 C at 1.10 Å
H ×4 at 0.7371 0.3858 0.5490; neighbours 1 O at 0.98 Å
H ×4 at 0.5905 0.2759 0.2668; neighbours 1 C at 1.09 Å
H ×4 at 0.7092 0.6048 0.5131; neighbours 1 O at 0.98 Å
H ×4 at 0.9662 0.6557 0.2294; neighbours 1 O at 0.98 Å
C ×4 at 0.4760 0.2152 0.2216; neighbours 1 H at 1.09 Å, 2 O at 1.25 Å
C ×4 at 0.8279 0.1040 0.4307; neighbours 1 H at 1.10 Å, 2 O at 1.26 Å
O ×4 at 0.7143 0.1431 0.4979; neighbours 1 C at 1.26 Å, 1 Mg at 2.09 Å
O ×4 at 0.4196 0.2624 0.0953; neighbours 1 C at 1.26 Å, 1 Mg at 2.05 Å
O ×4 at 0.4094 0.1042 0.2989; neighbours 1 C at 1.25 Å, 1 Mg at 2.07 Å
O ×4 at 0.7800 0.5148 0.5709; neighbours 2 H at 0.98 Å, 1 Zn at 2.09 Å
O ×4 at 0.9376 0.2178 0.4136; neighbours 1 C at 1.26 Å, 1 Zn at 2.16 Å
O ×4 at 0.9074 0.6287 0.3090; neighbours 2 H at 0.97 Å, 1 Zn at 2.06 Å
Volume 276.9 Å³ per formula unit, formation energy -38.00 eV per formula unit

---

MgCuCO5
Space group P2_1/c (No. 14), 32 atoms in the conventional cell
Cell: a = 3.412 Å, b = 7.572 Å, c = 13.637 Å, β = 90.32 °
Mg ×4 at 0.9821 0.6547 0.0828; neighbours 6 O at 1.98–2.15 Å
Cu ×4 at 0.4958 0.4827 0.2818; neighbours 5 O at 1.92–2.34 Å
C ×4 at 0.8985 0.7808 0.3646; neighbours 3 O at 1.27–1.30 Å
O ×4 at 0.7693 0.6255 0.3762; neighbours 1 C at 1.27 Å, 1 Cu at 1.92 Å
O ×4 at 0.9369 0.8486 0.2778; neighbours 1 C at 1.30 Å, 2 Cu at 1.96–2.34 Å
O ×4 at 0.0014 0.8734 0.4389; neighbours 1 C at 1.28 Å, 2 Mg at 1.98–2.15 Å
O ×4 at 0.4842 0.6155 0.1569; neighbours 1 O at 1.52 Å, 1 Cu at 1.98 Å, 2 Mg at 2.00 Å
O ×4 at 0.4841 0.8025 0.1172; neighbours 1 O at 1.52 Å, 1 Cu at 1.94 Å, 2 Mg at 2.09 Å
Volume 88.1 Å³ per formula unit, formation energy -11.52 eV per formula unit

---

RbNb3VCl11
Space group Pnma (No. 62), 64 atoms in the conventional cell
Cell: a = 12.639 Å, b = 6.781 Å, c = 17.070 Å
Rb ×4 at 0.0067 0.2500 0.7396; neighbours 12 Cl at 3.40–3.68 Å
Nb ×4 at 0.6873 0.7500 0.6471; neighbours 6 Cl at 2.43–2.59 Å, 2 Nb at 2.80 Å
Nb ×8 at 0.7521 0.4572 0.0126; neighbours 6 Cl at 2.43–2.63 Å, 2 Nb at 2.80 Å
V ×4 at 0.1780 0.7500 0.6633; neighbours 6 Cl at 2.45–2.47 Å
Cl ×8 at 0.5998 0.4945 0.9204; neighbours 1 V at 2.45 Å, 1 Nb at 2.50 Å, 1 Rb at 3.40 Å
Cl ×4 at 0.8277 0.2500 0.5847; neighbours 2 Nb at 2.54 Å, 1 Rb at 3.48 Å
Cl ×4 at 0.6555 0.7500 0.4183; neighbours 2 Nb at 2.43 Å, 1 Rb at 3.68 Å
Cl ×4 at 0.6358 0.2500 0.0904; neighbours 3 Nb at 2.43 Å
Cl ×4 at 0.6710 0.2500 0.4289; neighbours 1 V at 2.47 Å, 2 Nb at 2.63 Å
Cl ×8 at 0.5812 0.5007 0.5822; neighbours 2 Nb at 2.43 Å, 1 Rb at 3.61 Å
Cl ×8 at 0.7564 0.9938 0.7459; neighbours 1 V at 2.47 Å, 1 Nb at 2.52 Å, 2 Rb at 3.61 Å
Cl ×4 at 0.5296 0.7500 0.7444; neighbours 1 V at 2.45 Å, 1 Nb at 2.59 Å, 2 Rb at 3.41 Å
Volume 365.8 Å³ per formula unit, formation energy -26.37 eV per formula unit

---

Zn3N2
Space group Ia-3 (No. 206), 80 atoms in the conventional cell
Cell: a = 9.739 Å
Zn ×48 at 0.3963 0.6506 0.6245; neighbours 4 N at 2.00–2.25 Å
N ×24 at 0.5000 0.7500 0.9774; neighbours 6 Zn at 2.00–2.25 Å
N ×8 at 0.2500 0.7500 0.7500; neighbours 6 Zn at 2.11 Å
Volume 57.7 Å³ per formula unit, formation energy -0.24 eV per formula unit
Same arrangement of atoms: Dy2O3, Fe2O3, Zn3As2, Ho2O3

---

RbNb6Te8
Space group P-3 (No. 147), 15 atoms in the conventional cell
Cell: a = 10.761 Å, c = 3.657 Å
Rb ×1 at 0.0000 0.0000 0.5000; neighbours 12 Te at 3.49–4.33 Å, 2 Rb at 3.66 Å
Nb ×6 at 0.1005 0.6126 0.2521; neighbours 6 Te at 2.76–3.00 Å, 6 Nb at 2.93–3.93 Å
Te ×6 at 0.2741 0.9338 0.2455; neighbours 4 Nb at 2.76–3.00 Å, 2 Rb at 3.49–4.33 Å
Te ×2 at 0.6667 0.3333 0.2492; neighbours 6 Nb at 2.91 Å
Volume 366.7 Å³ per formula unit, formation energy -9.97 eV per formula unit

---

Na3SnCPO7
Space group P2_1 (No. 4), 26 atoms in the conventional cell
Cell: a = 5.475 Å, b = 6.831 Å, c = 9.322 Å, β = 98.82 °
Na ×2 at 0.5083 0.5525 0.0163; neighbours 6 O at 2.34–2.59 Å
Na ×2 at 0.0290 0.7941 0.1369; neighbours 6 O at 2.24–2.92 Å
Na ×2 at 0.9641 0.4626 0.4999; neighbours 5 O at 2.32–2.84 Å
Sn ×2 at 0.4296 0.2323 0.3388; neighbours 5 O at 2.16–2.55 Å
P ×2 at 0.5147 0.7686 0.3006; neighbours 4 O at 1.52–1.57 Å
C ×2 at 0.9941 0.2580 0.1584; neighbours 3 O at 1.26–1.31 Å
O ×2 at 0.7895 0.2971 0.0830; neighbours 1 C at 1.26 Å, 3 Na at 2.35–2.42 Å
O ×2 at 0.1814 0.1982 0.1009; neighbours 1 C at 1.29 Å, 3 Na at 2.37–2.92 Å, 1 Sn at 2.43 Å
O ×2 at 0.6439 0.8516 0.1808; neighbours 1 P at 1.52 Å, 3 Na at 2.24–2.59 Å
O ×2 at 0.3687 0.5839 0.2495; neighbours 1 P at 1.53 Å, 2 Na at 2.42–2.45 Å, 1 Sn at 2.55 Å
O ×2 at 0.0335 0.2755 0.2998; neighbours 1 C at 1.31 Å, 1 Sn at 2.16 Å, 2 Na at 2.34–2.84 Å
O ×2 at 0.3197 0.9183 0.3412; neighbours 1 P at 1.57 Å, 1 Sn at 2.23 Å, 2 Na at 2.32–2.44 Å
O ×2 at 0.7091 0.7328 0.4380; neighbours 1 P at 1.55 Å, 1 Sn at 2.32 Å, 2 Na at 2.33–2.38 Å
Volume 172.2 Å³ per formula unit, formation energy -27.48 eV per formula unit